# Relaxed crystal structure (calculated, from a machine-learned potential, ±0.03 eV per atom)

CaNiMoP2O9
Space group Pnma (No. 62), 56 atoms in the conventional cell
Cell: a = 14.180 Å, b = 6.520 Å, c = 7.380 Å
Ca ×4 at 0.2851 0.7500 0.8897; neighbours 7 O at 2.33–2.80 Å
Ni ×4 at 0.5000 0.5000 0.0000; neighbours 6 O at 2.04–2.09 Å
Mo ×4 at 0.3808 0.7500 0.3517; neighbours 6 O at 1.82–2.16 Å
P ×4 at 0.4324 0.2500 0.3472; neighbours 4 O at 1.52–1.53 Å
P ×4 at 0.1858 0.7500 0.3795; neighbours 4 O at 1.52–1.56 Å
O ×8 at 0.8720 0.0538 0.6187; neighbours 1 P at 1.52 Å, 1 Ni at 2.05 Å, 1 Ca at 2.33 Å
O ×4 at 0.9790 0.2500 0.3377; neighbours 1 P at 1.52 Å, 2 Ni at 2.04 Å
O ×4 at 0.4377 0.7500 0.1307; neighbours 1 Mo at 1.82 Å, 2 Ni at 2.09 Å, 1 Ca at 2.80 Å
O ×4 at 0.2517 0.7500 0.2101; neighbours 1 P at 1.56 Å, 1 Mo at 2.11 Å, 1 Ca at 2.41 Å
O ×8 at 0.8658 0.4335 0.1307; neighbours 1 P at 1.53 Å, 1 Mo at 2.08 Å, 1 Ca at 2.46 Å
O ×4 at 0.7612 0.7500 0.9658; neighbours 1 P at 1.56 Å, 1 Mo at 2.16 Å, 1 Ca at 2.65 Å
O ×4 at 0.9904 0.7500 0.9897; neighbours 1 P at 1.52 Å, 1 Mo at 1.95 Å
Volume 170.6 Å³ per formula unit, formation energy -34.39 eV per formula unit